## Crystal structures (calculated, ±0.03 eV per atom)

### MgZn2Fe2O6
Space group R-3 (No. 148), 33 atoms in the conventional cell
Cell: a = 5.078 Å, c = 14.880 Å
Mg ×3 at 0.3333 0.6667 0.1667
Zn ×6 at 0.0000 0.0000 0.3275
Fe ×6 at 0.0000 0.0000 0.1409
O ×18 at 0.9925 0.6472 0.0904
Volume 110.8 Å³ per formula unit, formation energy -20.77 eV per formula unit
Same arrangement of atoms: MgNi2Fe2O6

### NaMg30BO32
Space group Amm2 (No. 38), 128 atoms in the conventional cell
Cell: a = 8.271 Å, b = 11.888 Å, c = 11.957 Å
Na ×2 at 0.0000 0.0000 0.9979
Mg ×4 at 0.0000 0.2496 0.7493
Mg ×4 at 0.5000 0.2516 0.7473
Mg ×2 at 0.0000 0.0000 0.5008
Mg ×2 at 0.5000 0.0000 0.5022
Mg ×8 at 0.2473 0.8749 0.1258
Mg ×8 at 0.2594 0.1260 0.8732
Mg ×8 at 0.2482 0.1252 0.3751
Mg ×8 at 0.2503 0.8743 0.6246
Mg ×4 at 0.0000 0.2524 0.4986
Mg ×4 at 0.5000 0.2521 0.4930
Mg ×2 at 0.0000 0.0000 0.7520
Mg ×2 at 0.5000 0.0000 0.7570
Mg ×2 at 0.0000 0.0000 0.2497
Mg ×2 at 0.5000 0.0000 0.2608
B ×2 at 0.5000 0.0000 0.0513
O ×4 at 0.0000 0.8708 0.8701
O ×4 at 0.5000 0.8632 0.8628
O ×4 at 0.0000 0.1249 0.6238
O ×4 at 0.5000 0.1291 0.6212
O ×4 at 0.0000 0.1278 0.1282
O ×4 at 0.5000 0.1084 0.1231
O ×4 at 0.0000 0.8754 0.3759
O ×4 at 0.5000 0.8765 0.3744
O ×8 at 0.2512 0.2529 0.4995
O ×4 at 0.2512 0.0000 0.7514
O ×4 at 0.2494 0.0000 0.2500
O ×4 at 0.3248 0.0000 0.0047
O ×8 at 0.2519 0.7531 0.2469
O ×4 at 0.2506 0.0000 0.5002
Volume 587.8 Å³ per formula unit, formation energy -194.25 eV per formula unit